Crystal structures (computed, from a machine-learned potential, ±0.03 eV per atom)

### VSi2O6
Space group P-1 (No. 2), 27 atoms in the conventional cell
Cell: a = 6.943 Å, b = 7.110 Å, c = 7.423 Å, α = 79.17 °, β = 64.05 °, γ = 75.18 °
V ×1 at 0.0000 0.5000 0.5000; neighbours 6 O at 1.79–2.04 Å
V ×2 at 0.0635 0.7708 0.7370; neighbours 6 O at 1.78–2.27 Å
Si ×2 at 0.3153 0.8313 0.2578; neighbours 4 O at 1.58–1.65 Å
Si ×2 at 0.7541 0.8478 0.2813; neighbours 4 O at 1.59–1.66 Å
Si ×2 at 0.1883 0.6124 0.0453; neighbours 4 O at 1.60–1.67 Å
O ×2 at 0.2478 0.9440 0.6670; neighbours 1 Si at 1.59 Å, 1 V at 1.85 Å
O ×2 at 0.8257 0.9531 0.7637; neighbours 1 Si at 1.62 Å, 1 V at 1.78 Å
O ×2 at 0.5423 0.8469 0.2491; neighbours 2 Si at 1.58 Å
O ×2 at 0.1678 0.7116 0.4658; neighbours 1 Si at 1.65 Å, 2 V at 1.91–2.04 Å
O ×2 at 0.3583 0.7073 0.0765; neighbours 2 Si at 1.62 Å
O ×2 at 0.9671 0.7850 0.0694; neighbours 2 Si at 1.66 Å, 1 V at 2.27 Å
O ×2 at 0.7929 0.6824 0.4523; neighbours 1 Si at 1.63 Å, 1 V at 1.79 Å
O ×2 at 0.8778 0.5644 0.7830; neighbours 1 Si at 1.61 Å, 2 V at 1.99–2.08 Å
O ×2 at 0.7524 0.4269 0.1807; neighbours 1 Si at 1.60 Å, 1 V at 1.85 Å
Volume 105.8 Å³ per formula unit, formation energy -25.44 eV per formula unit

### NaSrEuMnO6
Space group P1 (No. 1), 10 atoms in the conventional cell
Cell: a = 5.207 Å, b = 5.534 Å, c = 5.673 Å, α = 61.01 °, β = 63.44 °, γ = 63.34 °
Na ×1 at 0.5090 0.5046 0.5028; neighbours 6 O at 2.17–2.29 Å
Sr ×1 at 0.7521 0.7381 0.7615; neighbours 12 O at 2.51–3.38 Å
Eu ×1 at 0.2375 0.2749 0.2209; neighbours 9 O at 2.21–3.16 Å
Mn ×1 at 0.9947 0.9740 0.0334; neighbours 6 O at 1.71–1.99 Å
O ×1 at 0.7844 0.2605 0.2050; neighbours 1 Mn at 1.91 Å, 1 Na at 2.25 Å, 2 Eu at 2.44–2.77 Å, 2 Sr at 2.62–3.08 Å
O ×1 at 0.2201 0.6852 0.8561; neighbours 1 Mn at 1.94 Å, 1 Eu at 2.21 Å, 1 Na at 2.27 Å, 2 Sr at 2.59–2.70 Å
O ×1 at 0.2807 0.1666 0.8051; neighbours 1 Mn at 1.84 Å, 1 Na at 2.22 Å, 2 Sr at 2.55–3.11 Å, 2 Eu at 2.60–3.16 Å
O ×1 at 0.6541 0.8980 0.1463; neighbours 1 Mn at 1.77 Å, 1 Eu at 2.28 Å, 1 Na at 2.29 Å, 2 Sr at 2.51–3.38 Å
O ×1 at 0.9101 0.2620 0.6711; neighbours 1 Mn at 1.99 Å, 1 Na at 2.26 Å, 1 Eu at 2.34 Å, 2 Sr at 2.62–3.11 Å
O ×1 at 0.1572 0.7361 0.2977; neighbours 1 Mn at 1.71 Å, 1 Na at 2.17 Å, 2 Sr at 2.53–3.23 Å, 2 Eu at 2.61–2.99 Å
Volume 122.2 Å³ per formula unit, formation energy -22.27 eV per formula unit